# Reactions of solids, 0 K (calculated, from a machine-learned potential)

Sb2O5 + 4 MgO = Mg4Sb2O9   -39 ± 6 kcal/mol
2 SiO2 + 3 K2O = K6Si2O7   -163 ± 6 kcal/mol
CaO + 3 CdO = CaCd3O4   -2 ± 3 kcal/mol
Sb2O5 + 3 Pr2O3 = 2 Pr3SbO7   -102 ± 8 kcal/mol
P2O5 + 3 NiO = Ni3P2O8   -76 ± 5 kcal/mol
CaO + 3 MnO = CaMn3O4   3 ± 3 kcal/mol

2 Rb2S + Al2S3 -> Rb4Al2S5   -69 ± 6 kcal/mol
2 CsCl + TmCl3 -> Cs2TmCl5   -20 ± 1.3 kcal/mol
2 Fe2O3 + K2O -> K2Fe4O7   -51 ± 5 kcal/mol

NiO + Pr2O3 → NiPr2O4   0.17 ± 0.12 eV
V2O5 + 3 MgO → Mg3V2O8   -1.31 ± 0.2 eV
2 SiO2 + 3 Cs2O → Cs6Si2O7   -6.67 ± 0.2 eV
3 Cr2S3 + Rb2S → 2 RbCr3S5   -1.94 ± 0.4 eV